Crystal structures (computed, ±3 kJ/mol per atom)

Ba2MgTbSbO6
Space group P1 (No. 1), 11 atoms in the conventional cell
Cell: a = 5.954 Å, b = 6.748 Å, c = 6.756 Å, α = 118.63 °, β = 90.23 °, γ = 106.76 °
Ba ×1 at 0.0757 0.2605 0.5122; neighbours 6 O at 2.54–3.50 Å
Ba ×1 at 0.6499 0.4835 0.1677; neighbours 5 O at 2.49–3.04 Å
Tb ×1 at 0.0021 0.8963 0.8757; neighbours 6 O at 2.16–2.46 Å
Mg ×1 at 0.5210 0.9472 0.0762; neighbours 4 O at 1.89–2.31 Å
Sb ×1 at 0.4537 0.8943 0.6169; neighbours 3 O at 1.92–1.97 Å
O ×1 at 0.7836 0.8735 0.1445; neighbours 1 Mg at 1.89 Å, 1 Tb at 2.28 Å, 2 Ba at 2.60–2.67 Å
O ×1 at 0.8631 0.5862 0.5398; neighbours 1 Tb at 2.16 Å, 2 Ba at 2.49–2.77 Å
O ×1 at 0.3225 0.7213 0.7769; neighbours 1 Mg at 1.95 Å, 1 Sb at 1.96 Å, 1 Tb at 2.46 Å, 1 Ba at 2.65 Å
O ×1 at 0.7345 0.0891 0.8602; neighbours 1 Sb at 1.97 Å, 1 Mg at 2.31 Å, 1 Tb at 2.36 Å, 2 Ba at 2.67–3.50 Å
O ×1 at 0.2807 0.1163 0.7410; neighbours 1 Sb at 1.92 Å, 1 Tb at 2.38 Å, 2 Ba at 2.63–3.04 Å
O ×1 at 0.3133 0.1319 0.1888; neighbours 1 Mg at 1.91 Å, 1 Tb at 2.34 Å, 2 Ba at 2.54–2.69 Å
Volume 224.8 Å³ per formula unit, formation energy -2869 kJ/mol

MoO3
Space group Pna2_1 (No. 33), 16 atoms in the conventional cell
Cell: a = 5.489 Å, b = 5.278 Å, c = 7.208 Å
Mo ×4 at 0.4209 0.9945 0.0078; neighbours 6 O at 1.73–2.21 Å
O ×4 at 0.2303 0.2088 0.5365; neighbours 2 Mo at 1.73–2.20 Å
O ×4 at 0.1875 0.2005 0.9508; neighbours 2 Mo at 1.73–2.21 Å
O ×4 at 0.9811 0.4199 0.2445; neighbours 2 Mo at 1.80–2.01 Å
Volume 52.2 Å³ per formula unit, formation energy -751 kJ/mol

Pb2TmSbO6
Space group R-3 (No. 148), 30 atoms in the conventional cell
Cell: a = 5.892 Å, c = 13.937 Å
Tm ×3 at 0.6667 0.3333 0.3333; neighbours 6 O at 2.21 Å
Sb ×3 at 0.0000 0.0000 0.5000; neighbours 6 O at 1.98 Å
Pb ×6 at 0.0000 0.0000 0.2638; neighbours 6 O at 2.58–2.64 Å
O ×18 at 0.0878 0.3027 0.5848; neighbours 1 Sb at 1.98 Å, 1 Tm at 2.21 Å, 2 Pb at 2.58–2.64 Å
Volume 139.6 Å³ per formula unit, formation energy -1992 kJ/mol

RbMg14HfO15
Space group Pmm2 (No. 25), 31 atoms in the conventional cell
Cell: a = 4.330 Å, b = 8.596 Å, c = 8.850 Å
Rb ×1 at 0.0000 0.0000 0.9692; neighbours 10 O at 2.26–3.53 Å
Hf ×1 at 0.0000 0.5000 0.5092; neighbours 5 O at 2.08–2.23 Å
Mg ×1 at 0.0000 0.5000 0.0164; neighbours 5 O at 1.90–2.17 Å
Mg ×1 at 0.0000 0.0000 0.4879; neighbours 6 O at 1.88–2.22 Å
Mg ×2 at 0.5000 0.7535 0.0102; neighbours 6 O at 2.14–2.27 Å
Mg ×2 at 0.5000 0.7561 0.4938; neighbours 6 O at 2.10–2.30 Å
Mg ×1 at 0.5000 0.0000 0.7223; neighbours 5 O at 2.04–2.17 Å
Mg ×1 at 0.5000 0.5000 0.7664; neighbours 4 O at 2.11–2.52 Å
Mg ×1 at 0.5000 0.0000 0.2571; neighbours 6 O at 1.89–2.19 Å
Mg ×1 at 0.5000 0.5000 0.2441; neighbours 6 O at 2.10–2.17 Å
Mg ×2 at 0.0000 0.7564 0.7548; neighbours 5 O at 2.15–2.27 Å
Mg ×2 at 0.0000 0.7570 0.2409; neighbours 6 O at 2.11–2.28 Å
O ×1 at 0.0000 0.0000 0.7007; neighbours 5 Mg at 1.88–2.17 Å, 1 Rb at 2.38 Å
O ×1 at 0.0000 0.0000 0.2726; neighbours 5 Mg at 1.91–2.17 Å, 1 Rb at 2.69 Å
O ×1 at 0.0000 0.5000 0.2567; neighbours 5 Mg at 2.13–2.21 Å, 1 Hf at 2.23 Å
O ×2 at 0.5000 0.7635 0.7540; neighbours 6 Mg at 2.05–2.30 Å, 2 Rb at 3.53 Å
O ×2 at 0.5000 0.7454 0.2568; neighbours 6 Mg at 2.10–2.19 Å
O ×1 at 0.5000 0.0000 0.0430; neighbours 3 Mg at 1.89–2.14 Å, 2 Rb at 2.26 Å
O ×1 at 0.5000 0.5000 0.0050; neighbours 6 Mg at 2.11–2.18 Å
O ×1 at 0.5000 0.0000 0.4919; neighbours 6 Mg at 2.04–2.17 Å
O ×1 at 0.5000 0.5000 0.4816; neighbours 4 Mg at 2.10–2.52 Å, 2 Hf at 2.18 Å
O ×2 at 0.0000 0.7203 0.0042; neighbours 5 Mg at 1.90–2.23 Å, 1 Rb at 2.42 Å
O ×2 at 0.0000 0.7414 0.4983; neighbours 1 Hf at 2.08 Å, 5 Mg at 2.17–2.28 Å
Volume 329.4 Å³ per formula unit, formation energy -8024 kJ/mol

Rb2CuMoCl6
Space group Fm-3m (No. 225), 40 atoms in the conventional cell
Cell: a = 9.912 Å
Rb ×8 at 0.2500 0.2500 0.2500; neighbours 12 Cl at 3.50 Å
Cu ×4 at 0.5000 0.0000 0.5000; neighbours 6 Cl at 2.52 Å
Mo ×4 at 0.5000 0.5000 0.5000; neighbours 6 Cl at 2.44 Å
Cl ×24 at 0.2462 0.0000 0.5000; neighbours 1 Mo at 2.44 Å, 1 Cu at 2.52 Å, 4 Rb at 3.50 Å
Volume 243.5 Å³ per formula unit, formation energy -1456 kJ/mol

CaMn3V4O12
Space group Im-3 (No. 204), 40 atoms in the conventional cell
Cell: a = 7.379 Å
Ca ×2 at 0.5000 0.5000 0.5000; neighbours 12 O at 2.61 Å
Mn ×6 at 0.0000 0.5000 0.0000; neighbours 4 O at 2.06 Å
V ×8 at 0.7500 0.7500 0.2500; neighbours 6 O at 1.93 Å
O ×24 at 0.5000 0.7966 0.3084; neighbours 2 V at 1.93 Å, 1 Mn at 2.06 Å, 1 Ca at 2.61 Å
Volume 200.9 Å³ per formula unit, formation energy -4790 kJ/mol